Relaxed crystal structures (computed, ±0.7 kcal/mol per atom)

Li5CuF6
Space group C2/m (No. 12), 72 atoms in the conventional cell
Cell: a = 14.686 Å, b = 8.556 Å, c = 4.955 Å, β = 96.20 °
Li ×8; neighbours 6 F at 1.95–2.13 Å
Li ×4; neighbours 6 F at 1.91–2.13 Å
Li ×8; neighbours 6 F at 1.93–2.10 Å
Li ×4; neighbours 6 F at 1.94–2.08 Å
Li ×4; neighbours 6 F at 1.96–2.08 Å
Li ×2; neighbours 6 F at 2.06–2.12 Å
Cu ×2; neighbours 6 F at 2.18–2.21 Å
Cu ×4; neighbours 6 F at 2.15–2.18 Å
F ×4; neighbours 5 Li at 1.97–2.08 Å, 1 Cu at 2.21 Å
F ×8; neighbours 5 Li at 1.93–2.09 Å, 1 Cu at 2.17 Å
F ×4; neighbours 5 Li at 1.91–2.05 Å, 1 Cu at 2.15 Å
F ×8; neighbours 5 Li at 1.95–2.13 Å, 1 Cu at 2.18 Å
F ×8; neighbours 5 Li at 1.94–2.13 Å, 1 Cu at 2.18 Å
F ×4; neighbours 5 Li at 1.98–2.12 Å, 1 Cu at 2.17 Å
Volume 103.2 Å³ per formula unit, formation energy -773 kcal/mol

LiCuF4
Space group Pbcn (No. 60), 24 atoms in the conventional cell
Cell: a = 4.467 Å, b = 5.372 Å, c = 9.974 Å
Li ×4; neighbours 6 F at 1.97–2.09 Å
Cu ×4; neighbours 6 F at 1.84–1.90 Å
F ×8; neighbours 1 Cu at 1.84 Å, 2 Li at 1.97–1.99 Å
F ×8; neighbours 2 Cu at 1.89 Å, 1 Li at 2.09 Å
Volume 59.8 Å³ per formula unit, formation energy -279 kcal/mol